Relaxed crystal structures (computed, ±0.7 kcal/mol per atom)

### NaCa3Zn3ScSi8O24
Space group P2 (No. 3), 40 atoms in the conventional cell
Cell: a = 5.252 Å, b = 8.934 Å, c = 9.758 Å, β = 105.38 °
Na ×1 at 0.0000 0.8067 0.5000; neighbours 8 O at 2.39–2.75 Å
Ca ×1 at 0.5000 0.2974 0.0000; neighbours 8 O at 2.32–2.76 Å
Ca ×1 at 0.5000 0.1942 0.5000; neighbours 8 O at 2.34–2.69 Å
Ca ×1 at 0.0000 0.7011 0.0000; neighbours 8 O at 2.32–2.75 Å
Sc ×1 at 0.5000 0.6006 0.5000; neighbours 6 O at 2.02–2.17 Å
Zn ×1 at 0.0000 0.4016 0.5000; neighbours 6 O at 2.03–2.15 Å
Zn ×1 at 0.5000 0.9068 0.0000; neighbours 6 O at 2.07–2.15 Å
Zn ×1 at 0.0000 0.0915 0.0000; neighbours 6 O at 2.07–2.13 Å
Si ×2 at 0.8063 0.0916 0.2874; neighbours 4 O at 1.59–1.67 Å
Si ×2 at 0.3035 0.5923 0.7875; neighbours 4 O at 1.58–1.68 Å
Si ×2 at 0.6963 0.9098 0.7139; neighbours 4 O at 1.59–1.67 Å
Si ×2 at 0.1957 0.4067 0.2115; neighbours 4 O at 1.58–1.68 Å
O ×2 at 0.7226 0.0887 0.1169; neighbours 1 Si at 1.60 Å, 2 Zn at 2.07–2.15 Å, 1 Ca at 2.33 Å
O ×2 at 0.2239 0.5833 0.6176; neighbours 1 Si at 1.60 Å, 1 Sc at 2.08 Å, 1 Zn at 2.15 Å, 1 Na at 2.44 Å
O ×2 at 0.7789 0.9107 0.8842; neighbours 1 Si at 1.60 Å, 2 Zn at 2.07–2.13 Å, 1 Ca at 2.33 Å
O ×2 at 0.2826 0.4137 0.3824; neighbours 1 Si at 1.61 Å, 1 Zn at 2.11 Å, 1 Sc at 2.17 Å, 1 Ca at 2.40 Å
O ×2 at 0.7898 0.2492 0.3608; neighbours 1 Si at 1.59 Å, 1 Zn at 2.03 Å, 1 Ca at 2.34 Å
O ×2 at 0.2876 0.7483 0.8612; neighbours 1 Si at 1.58 Å, 1 Zn at 2.07 Å, 1 Ca at 2.32 Å
O ×2 at 0.7044 0.7505 0.6421; neighbours 1 Si at 1.59 Å, 1 Sc at 2.02 Å, 1 Na at 2.39 Å
O ×2 at 0.2127 0.2499 0.1396; neighbours 1 Si at 1.58 Å, 1 Zn at 2.07 Å, 1 Ca at 2.32 Å
O ×2 at 0.1059 0.0205 0.3493; neighbours 2 Si at 1.66 Å, 1 Na at 2.56 Å, 1 Ca at 2.69 Å
O ×2 at 0.6025 0.5171 0.8519; neighbours 2 Si at 1.67 Å, 2 Ca at 2.58–2.75 Å
O ×2 at 0.4015 0.9861 0.6508; neighbours 2 Si at 1.65–1.67 Å, 1 Ca at 2.51 Å, 1 Na at 2.75 Å
O ×2 at 0.8984 0.4816 0.1492; neighbours 2 Si at 1.66–1.68 Å, 2 Ca at 2.58–2.76 Å
Volume 441.5 Å³ per formula unit, formation energy -2864 kcal/mol

---

### Li4Mn2Cr3V3O16
Space group P1 (No. 1), 28 atoms in the conventional cell
Cell: a = 5.731 Å, b = 5.734 Å, c = 9.495 Å, α = 91.44 °, β = 92.62 °, γ = 118.75 °
Li ×1 at 0.6404 0.3176 0.1021; neighbours 4 O at 1.91–2.01 Å
Li ×1 at 0.0505 0.0230 0.0083; neighbours 4 O at 1.76–1.96 Å
Li ×1 at 0.0242 0.0570 0.5086; neighbours 4 O at 1.77–1.99 Å
Li ×1 at 0.3174 0.6352 0.6007; neighbours 4 O at 1.92–1.96 Å
Mn ×1 at 0.6628 0.3375 0.5134; neighbours 6 O at 1.93–2.32 Å
Mn ×1 at 0.3321 0.6649 0.0132; neighbours 6 O at 1.91–2.29 Å
V ×1 at 0.6562 0.8255 0.2924; neighbours 6 O at 1.77–2.00 Å
V ×1 at 0.8055 0.1248 0.7901; neighbours 6 O at 1.75–2.12 Å
V ×1 at 0.1401 0.3520 0.2790; neighbours 6 O at 1.75–2.04 Å
Cr ×1 at 0.8511 0.6508 0.7811; neighbours 6 O at 1.94–2.05 Å
Cr ×1 at 0.3477 0.1687 0.7886; neighbours 6 O at 1.94–2.01 Å
Cr ×1 at 0.1713 0.8526 0.2878; neighbours 6 O at 1.94–2.03 Å
O ×1 at 0.8389 0.7097 0.3979; neighbours 1 V at 1.77 Å, 1 Li at 1.99 Å, 1 Cr at 2.03 Å, 1 Mn at 2.22 Å
O ×1 at 0.5167 0.4616 0.6597; neighbours 1 Li at 1.92 Å, 1 Mn at 1.94 Å, 2 Cr at 1.98 Å
O ×1 at 0.6989 0.3312 0.8941; neighbours 1 V at 1.86 Å, 2 Cr at 1.97 Å, 1 Li at 2.01 Å
O ×1 at 0.9967 0.9895 0.6895; neighbours 1 Li at 1.77 Å, 1 V at 1.89 Å, 2 Cr at 1.94 Å
O ×1 at 0.9774 0.0026 0.1870; neighbours 1 Li at 1.76 Å, 2 V at 1.92–1.96 Å, 1 Cr at 1.94 Å
O ×1 at 0.3281 0.1936 0.3966; neighbours 1 Li at 1.92 Å, 1 Cr at 1.96 Å, 1 Mn at 1.96 Å, 1 V at 2.03 Å
O ×1 at 0.9539 0.4487 0.6555; neighbours 1 Li at 1.93 Å, 1 Mn at 1.93 Å, 1 Cr at 1.94 Å, 1 V at 2.12 Å
O ×1 at 0.5211 0.0033 0.6733; neighbours 1 V at 1.75 Å, 1 Li at 1.94 Å, 1 Cr at 2.01 Å, 1 Mn at 2.32 Å
O ×1 at 0.1861 0.8413 0.9004; neighbours 1 Li at 1.88 Å, 1 Mn at 1.91 Å, 2 Cr at 1.97–2.01 Å
O ×1 at 0.8264 0.1796 0.3940; neighbours 1 Li at 1.91 Å, 1 Mn at 1.96 Å, 2 V at 1.98 Å
O ×1 at 0.4649 0.9532 0.1607; neighbours 1 Li at 1.94 Å, 1 Mn at 1.96 Å, 1 Cr at 1.98 Å, 1 V at 2.00 Å
O ×1 at 0.0061 0.5071 0.1714; neighbours 1 V at 1.75 Å, 1 Li at 1.91 Å, 1 Cr at 2.01 Å, 1 Mn at 2.29 Å
O ×1 at 0.3374 0.6807 0.3971; neighbours 2 V at 1.94 Å, 1 Cr at 1.95 Å, 1 Li at 1.96 Å
O ×1 at 0.7073 0.8541 0.8983; neighbours 1 V at 1.75 Å, 1 Li at 1.96 Å, 1 Cr at 2.05 Å, 1 Mn at 2.24 Å
O ×1 at 0.4595 0.5111 0.1579; neighbours 1 Li at 1.93 Å, 1 Mn at 1.95 Å, 2 V at 1.99–2.04 Å
O ×1 at 0.1723 0.3320 0.8960; neighbours 1 Li at 1.93 Å, 1 Mn at 1.96 Å, 1 Cr at 1.97 Å, 1 V at 2.05 Å
Volume 272.9 Å³ per formula unit, formation energy -1513 kcal/mol